Solid-state reactions, energies at 0 K (calculated)

3 Na2O + 2 AlCl3 = 6 NaCl + Al2O3   -358 ± 7 kcal/mol
3 Na2Se + 2 GaBr3 = 6 NaBr + Ga2Se3   -153 ± 12 kcal/mol
4 RbCl + HfBr4 = 4 RbBr + HfCl4   -25 ± 2 kcal/mol
3 MgS + 2 AlI3 = 3 MgI2 + Al2S3   -30 ± 7 kcal/mol
3 CdTe + 2 AlF3 = 3 CdF2 + Al2Te3   227 ± 10 kcal/mol
3 BaF2 + Sc2Te3 = 3 BaTe + 2 ScF3   -45 ± 10 kcal/mol

---

AlBr3 + GaCl3 ⟶ AlCl3 + GaBr3   -65 ± 6 kJ/mol
2 LiI + K2S ⟶ Li2S + 2 KI   -197 ± 15 kJ/mol

---

Cs2O + BaCl2 ⟶ 2 CsCl + BaO   -2.45 ± 0.1 eV
2 Li2Se + HfCl4 ⟶ 4 LiCl + HfSe2   -2.49 ± 0.3 eV
2 LiCl + BaSe ⟶ Li2Se + BaCl2   -0.04 ± 0.18 eV
2 CsF + CaCl2 ⟶ 2 CsCl + CaF2   -2.17 ± 0.05 eV
Sc2Te3 + 2 LaCl3 ⟶ 2 ScCl3 + La2Te3   0.60 ± 0.4 eV
2 BaCl2 + HfBr4 ⟶ 2 BaBr2 + HfCl4   -0.61 ± 0.08 eV
3 BaF2 + 2 ScI3 ⟶ 3 BaI2 + 2 ScF3   -5.10 ± 0.12 eV
K3N + GaI3 ⟶ 3 KI + GaN   -11.19 ± 0.3 eV

---

3 CdS + Gd2Se3 → 3 CdSe + Gd2S3   -0.86 ± 0.3 eV
2 CdO + HfCl4 → 2 CdCl2 + HfO2   -4.08 ± 0.15 eV
2 GaN + Nd2Se3 → Ga2Se3 + 2 NdN   3.73 ± 0.3 eV

---

Ag3N + NdI3 → 3 AgI + NdN   −2.24 ± 0.3 eV
3 BeTe + 2 LaBr3 → 3 BeBr2 + La2Te3   1.54 ± 0.4 eV
3 MgI2 + 2 AlCl3 → 3 MgCl2 + 2 AlI3   −0.13 ± 0.12 eV
4 LuI3 + 3 HfTe2 → 2 Lu2Te3 + 3 HfI4   0.83 ± 0.8 eV
K2Te + BaCl2 → 2 KCl + BaTe   −0.74 ± 0.18 eV
3 Na2Te + 2 GaI3 → 6 NaI + Ga2Te3   −5.42 ± 0.5 eV

---

3 LiCl + ScF3 = 3 LiF + ScCl3
Formation energies (kcal/mol): LiCl -98.0; ScF3 -395.0; LiF -148.1; ScCl3 -227.3.
ΔE = 3×(-148.1) + 1×(-227.3) − 3×(-98.0) − 1×(-395.0) ≈ 17 ± 1.7 kcal/mol

2 Li2S + HfTe2 = 2 Li2Te + HfS2
Formation energies (kcal/mol): Li2S -106.9; HfTe2 -68.5; Li2Te -83.1; HfS2 -123.1.
ΔE = 2×(-83.1) + 1×(-123.1) − 2×(-106.9) − 1×(-68.5) ≈ -7 ± 6 kcal/mol

K2O + CdSe = K2Se + CdO
Formation energies (kcal/mol): K2O -83.7; CdSe -34.7; K2Se -88.6; CdO -61.4.
ΔE = 1×(-88.6) + 1×(-61.4) − 1×(-83.7) − 1×(-34.7) ≈ -32 ± 3 kcal/mol